# Relaxed crystal structure (calculated, from a machine-learned potential, ±5 kJ/mol per atom)

### Mg5Si6
Space group P1 (No. 1), 22 atoms in the conventional cell
Cell: a = 5.713 Å, b = 5.795 Å, c = 12.719 Å, α = 98.02 °, β = 94.73 °, γ = 96.17 °
Mg ×1 at 0.8746 0.2639 0.1828; neighbours 7 Si at 2.75–3.10 Å, 5 Mg at 3.11–3.44 Å
Mg ×1 at 0.1733 0.8251 0.5509; neighbours 5 Si at 2.79–3.04 Å, 5 Mg at 3.14–3.52 Å
Mg ×1 at 0.7126 0.5782 0.6343; neighbours 3 Si at 2.71–2.92 Å, 5 Mg at 2.92–3.33 Å
Mg ×1 at 0.3226 0.0724 0.3244; neighbours 6 Si at 2.63–3.12 Å, 5 Mg at 3.09–3.52 Å
Mg ×1 at 0.2463 0.9779 0.0244; neighbours 6 Si at 2.70–3.04 Å, 4 Mg at 3.15–3.44 Å
Mg ×1 at 0.8903 0.0095 0.7793; neighbours 6 Si at 2.67–2.93 Å, 3 Mg at 2.92–3.12 Å
Mg ×1 at 0.6926 0.0671 0.5546; neighbours 5 Si at 2.80–3.14 Å, 7 Mg at 2.98–3.47 Å
Mg ×1 at 0.5127 0.5984 0.3824; neighbours 6 Si at 2.76–3.08 Å, 5 Mg at 3.09–3.33 Å
Mg ×1 at 0.6803 0.7221 0.1323; neighbours 6 Si at 2.70–3.07 Å, 3 Mg at 3.11–3.32 Å
Mg ×1 at 0.0548 0.4334 0.9588; neighbours 6 Si at 2.69–3.08 Å, 4 Mg at 3.12–3.35 Å
Si ×1 at 0.5168 0.2858 0.9215; neighbours 3 Si at 2.41–2.44 Å, 3 Mg at 2.77–3.08 Å
Si ×1 at 0.7631 0.0087 0.9819; neighbours 2 Si at 2.41–2.45 Å, 6 Mg at 2.74–3.04 Å
Si ×1 at 0.9528 0.3821 0.4291; neighbours 3 Si at 2.39–2.44 Å, 4 Mg at 2.91–3.10 Å
Si ×1 at 0.3113 0.3291 0.5295; neighbours 2 Si at 2.37–2.39 Å, 6 Mg at 2.71–3.04 Å
Si ×1 at 0.2457 0.6974 0.8151; neighbours 3 Si at 2.39–2.46 Å, 3 Mg at 2.76–2.92 Å
Si ×1 at 0.1753 0.6606 0.1584; neighbours 2 Si at 2.37 Å, 6 Mg at 2.69–2.95 Å
Si ×1 at 0.7786 0.9953 0.3394; neighbours 2 Si at 2.36–2.44 Å, 6 Mg at 2.69–3.12 Å
Si ×1 at 0.3854 0.0605 0.7480; neighbours 3 Si at 2.42–2.49 Å, 4 Mg at 2.79–3.14 Å
Si ×1 at 0.1221 0.3420 0.6887; neighbours 3 Si at 2.37–2.49 Å, 3 Mg at 2.67–3.03 Å
Si ×1 at 0.0258 0.6939 0.3271; neighbours 3 Si at 2.36–2.39 Å, 6 Mg at 2.63–3.08 Å
Si ×1 at 0.4044 0.3498 0.1790; neighbours 1 Si at 2.37 Å, 6 Mg at 2.65–3.02 Å
Si ×1 at 0.6518 0.6469 0.8546; neighbours 3 Si at 2.39–2.45 Å, 3 Mg at 2.71–3.03 Å
Volume 206.3 Å³ per formula unit, formation energy 100 kJ/mol